Relaxed crystal structures (calculated, ±3 kJ/mol per atom)

### Na4YZrSi2PO12
Space group Cc (No. 9), 84 atoms in the conventional cell
Cell: a = 15.525 Å, b = 9.258 Å, c = 9.141 Å, β = 124.16 °
Na ×4 at 0.1744 0.9241 0.6108; neighbours 7 O at 2.37–2.94 Å
Na ×4 at 0.0427 0.3773 0.2388; neighbours 7 O at 2.35–2.99 Å
Na ×4 at 0.3171 0.4425 0.8873; neighbours 7 O at 2.41–3.01 Å
Na ×4 at 0.2678 0.2441 0.5276; neighbours 6 O at 2.38–2.63 Å
Y ×4 at 0.3925 0.2534 0.3382; neighbours 6 O at 2.12–2.31 Å
Zr ×4 at 0.1031 0.2526 0.6530; neighbours 6 O at 2.04–2.21 Å
Si ×4 at 0.0003 0.0536 0.2585; neighbours 4 O at 1.60–1.66 Å
Si ×4 at 0.1498 0.5891 0.5396; neighbours 4 O at 1.60–1.65 Å
P ×4 at 0.3417 0.0999 0.9531; neighbours 4 O at 1.51–1.56 Å
O ×4 at 0.3139 0.1312 0.0845; neighbours 1 P at 1.51 Å, 1 Y at 2.23 Å, 1 Na at 2.37 Å
O ×4 at 0.4181 0.4683 0.2800; neighbours 1 Si at 1.60 Å, 1 Y at 2.15 Å, 2 Na at 2.41–3.01 Å
O ×4 at 0.5355 0.1403 0.4755; neighbours 1 Si at 1.60 Å, 1 Y at 2.12 Å, 1 Na at 2.35 Å
O ×4 at 0.1648 0.3735 0.8791; neighbours 1 Si at 1.65 Å, 1 Zr at 2.05 Å, 2 Na at 2.41–2.80 Å
O ×4 at 0.0671 0.0659 0.7252; neighbours 1 Si at 1.66 Å, 1 Zr at 2.04 Å, 2 Na at 2.75–2.94 Å
O ×4 at 0.9529 0.3411 0.5272; neighbours 1 P at 1.56 Å, 1 Zr at 2.10 Å
O ×4 at 0.2295 0.3326 0.2278; neighbours 1 Si at 1.62 Å, 1 Y at 2.26 Å, 4 Na at 2.47–2.99 Å
O ×4 at 0.4358 0.3331 0.5990; neighbours 1 Si at 1.61 Å, 1 Y at 2.21 Å, 3 Na at 2.41–2.73 Å
O ×4 at 0.3330 0.0617 0.4189; neighbours 1 P at 1.52 Å, 1 Y at 2.31 Å, 3 Na at 2.45–2.96 Å
O ×4 at 0.2658 0.1804 0.7777; neighbours 1 P at 1.55 Å, 1 Zr at 2.21 Å, 3 Na at 2.38–2.75 Å
O ×4 at 0.0862 0.1420 0.4379; neighbours 1 Si at 1.64 Å, 1 Zr at 2.10 Å, 3 Na at 2.45–2.67 Å
O ×4 at 0.1579 0.4129 0.5602; neighbours 1 Si at 1.64 Å, 1 Zr at 2.11 Å, 3 Na at 2.45–2.61 Å
Volume 271.8 Å³ per formula unit, formation energy -6136 kJ/mol

### Na5Y2Zr2SiP5O24
Space group P1 (No. 1), 117 atoms in the conventional cell
Cell: a = 9.040 Å, b = 9.078 Å, c = 22.427 Å, α = 90.15 °, β = 90.01 °, γ = 119.81 °
Na: neighbours 5 to 8 O at 2.30–3.05 Å
Y: neighbours 6 to 7 O at 2.13–2.55 Å
Zr: neighbours 6 O at 1.98–2.23 Å
Si: neighbours 4 O at 1.60–1.66 Å
P: neighbours 4 O at 1.50–1.58 Å
O: neighbours 0 to 1 P at 1.50–1.58 Å, 0 to 2 Y at 2.13–2.55 Å, 0 to 3 Na at 2.30–3.05 Å, 0 to 1 Zr at 1.98–2.23 Å, 0 to 1 Si at 1.60–1.66 Å
Volume 532.3 Å³ per formula unit, formation energy -11409 kJ/mol

### Na3YZrSiP2O12
Space group Cc (No. 9), 80 atoms in the conventional cell
Cell: a = 15.780 Å, b = 9.146 Å, c = 9.069 Å, β = 124.93 °
Na ×4 at 0.2471 0.7852 0.4939; neighbours 6 O at 2.32–2.70 Å
Na ×4 at 0.5011 0.8889 0.7474; neighbours 7 O at 2.37–2.90 Å
Na ×4 at 0.8257 0.0740 0.8992; neighbours 9 O at 2.38–3.01 Å
Y ×4 at 0.3971 0.7537 0.3559; neighbours 6 O at 2.06–2.30 Å
Zr ×4 at 0.5999 0.7434 0.1473; neighbours 6 O at 2.04–2.19 Å
Si ×4 at 0.3546 0.1125 0.4408; neighbours 4 O at 1.59–1.66 Å
P ×4 at 0.4985 0.5477 0.7685; neighbours 4 O at 1.51–1.56 Å
P ×4 at 0.6470 0.0938 0.0527; neighbours 4 O at 1.51–1.56 Å
O ×4 at 0.3486 0.9376 0.4487; neighbours 1 Si at 1.61 Å, 1 Y at 2.20 Å, 2 Na at 2.33–2.42 Å
O ×4 at 0.6528 0.9247 0.0605; neighbours 1 P at 1.55 Å, 1 Zr at 2.19 Å, 3 Na at 2.47–2.70 Å
O ×4 at 0.5482 0.4306 0.7158; neighbours 1 P at 1.56 Å, 1 Zr at 2.04 Å, 1 Na at 3.00 Å
O ×4 at 0.9413 0.9740 0.8362; neighbours 1 P at 1.51 Å, 1 Y at 2.24 Å, 1 Na at 2.38 Å
O ×4 at 0.7416 0.1515 0.2272; neighbours 1 P at 1.52 Å, 1 Y at 2.23 Å, 2 Na at 2.46–2.67 Å
O ×4 at 0.2518 0.1852 0.2614; neighbours 1 Si at 1.64 Å, 1 Zr at 2.06 Å, 2 Na at 2.40–2.47 Å
O ×4 at 0.6408 0.1375 0.8803; neighbours 1 P at 1.56 Å, 1 Zr at 2.12 Å, 2 Na at 2.88–2.90 Å
O ×4 at 0.3670 0.1879 0.6107; neighbours 1 Si at 1.59 Å, 1 Y at 2.06 Å, 1 Na at 2.72 Å
O ×4 at 0.5514 0.1464 0.0381; neighbours 1 P at 1.51 Å, 1 Y at 2.21 Å, 1 Na at 2.46 Å
O ×4 at 0.4585 0.1673 0.4532; neighbours 1 Si at 1.66 Å, 1 Zr at 2.06 Å, 2 Na at 2.37–3.01 Å
O ×4 at 0.4221 0.6414 0.6055; neighbours 1 P at 1.53 Å, 1 Y at 2.30 Å, 3 Na at 2.54–2.68 Å
O ×4 at 0.5851 0.6456 0.9166; neighbours 1 P at 1.54 Å, 1 Zr at 2.16 Å, 2 Na at 2.32–2.59 Å
Volume 268.2 Å³ per formula unit, formation energy -5837 kJ/mol

### Na8ZnZr3Si4P2O24
Space group P1 (No. 1), 126 atoms in the conventional cell
Cell: a = 9.111 Å, b = 9.114 Å, c = 21.927 Å, α = 89.60 °, β = 89.86 °, γ = 60.02 °
Na: neighbours 5 to 8 O at 2.29–3.03 Å
Zr: neighbours 6 O at 1.96–2.23 Å
Zn: neighbours 4 to 5 O at 1.93–2.30 Å
Si: neighbours 4 O at 1.60–1.65 Å
P: neighbours 4 O at 1.51–1.57 Å
O: neighbours 0 to 1 P at 1.51–1.57 Å, 0 to 1 Zn at 1.93–2.30 Å, 0 to 3 Na at 2.29–3.03 Å, 0 to 1 Zr at 1.96–2.23 Å, 0 to 1 Si at 1.60–1.65 Å
Volume 525.7 Å³ per formula unit, formation energy -11745 kJ/mol

### Na7Zn2Zr2SiP5O24
Space group P1 (No. 1), 123 atoms in the conventional cell
Cell: a = 8.966 Å, b = 8.988 Å, c = 21.749 Å, α = 90.10 °, β = 90.44 °, γ = 119.87 °
Na: neighbours 6 to 9 O at 2.26–3.04 Å
Zr: neighbours 6 O at 1.96–2.22 Å
Zn: neighbours 5 to 6 O at 1.94–2.31 Å
Si: neighbours 4 O at 1.58–1.66 Å
P: neighbours 4 O at 1.50–1.58 Å
O: neighbours 0 to 1 P at 1.50–1.58 Å, 0 to 1 Zr at 1.96–2.22 Å, 1 to 3 Na at 2.26–3.04 Å, 0 to 1 Si at 1.58–1.66 Å, 0 to 1 Zn at 1.94–2.31 Å
Volume 506.6 Å³ per formula unit, formation energy -10707 kJ/mol

### Na13Zr7Si5P7O48
Space group P1 (No. 1), 80 atoms in the conventional cell
Cell: a = 9.039 Å, b = 9.546 Å, c = 14.658 Å, α = 79.02 °, β = 87.89 °, γ = 64.14 °
Na: neighbours 4 to 8 O at 2.16–3.01 Å
Zr: neighbours 5 to 7 O at 1.86–2.73 Å
Si: neighbours 4 O at 1.55–1.69 Å
P: neighbours 3 to 4 O at 1.47–1.71 Å
O: neighbours 0 to 1 P at 1.47–1.71 Å, 0 to 4 Na at 2.16–3.01 Å, 0 to 1 Si at 1.55–1.69 Å, 0 to 2 Zr at 1.86–2.73 Å, 0 to 1 O at 1.47–1.49 Å
Volume 1115.8 Å³ per formula unit, formation energy -20347 kJ/mol

### Na3Zr2Si2PO12
Space group P1 (No. 1), 40 atoms in the conventional cell
Cell: a = 8.988 Å, b = 8.997 Å, c = 9.231 Å, α = 61.74 °, β = 61.49 °, γ = 60.26 °
Na ×1 at 0.0411 0.3338 0.4365; neighbours 5 O at 2.39–2.51 Å
Na ×1 at 0.3397 0.0405 0.9481; neighbours 5 O at 2.33–2.56 Å
Na ×1 at 0.3784 0.6033 0.2727; neighbours 8 O at 2.41–2.75 Å
Na ×1 at 0.5942 0.3740 0.7847; neighbours 8 O at 2.41–2.93 Å
Na ×1 at 0.7468 0.9113 0.1716; neighbours 6 O at 2.37–2.67 Å
Na ×1 at 0.9150 0.7420 0.6522; neighbours 6 O at 2.28–2.85 Å
Zr ×1 at 0.1526 0.6453 0.0577; neighbours 6 O at 2.00–2.18 Å
Zr ×1 at 0.3490 0.8565 0.4375; neighbours 6 O at 2.03–2.13 Å
Zr ×1 at 0.6475 0.1607 0.5507; neighbours 6 O at 1.97–2.20 Å
Zr ×1 at 0.8545 0.3503 0.9491; neighbours 6 O at 1.99–2.23 Å
Si ×1 at 0.0409 0.9593 0.2502; neighbours 4 O at 1.61 Å
Si ×1 at 0.4709 0.2525 0.2399; neighbours 4 O at 1.61 Å
Si ×1 at 0.2499 0.4720 0.7387; neighbours 4 O at 1.62 Å
Si ×1 at 0.7508 0.5309 0.2615; neighbours 4 O at 1.62 Å
P ×1 at 0.5292 0.7550 0.7616; neighbours 4 O at 1.52–1.54 Å
P ×1 at 0.9524 0.0445 0.7522; neighbours 4 O at 1.53 Å
O ×1 at 0.0125 0.1271 0.0762; neighbours 1 Si at 1.62 Å, 1 Zr at 1.99 Å, 1 Na at 2.44 Å
O ×1 at 0.1082 0.0122 0.5868; neighbours 1 P at 1.53 Å, 1 Zr at 2.13 Å, 1 Na at 2.43 Å
O ×1 at 0.0580 0.7815 0.2311; neighbours 1 Si at 1.62 Å, 1 Zr at 2.08 Å, 2 Na at 2.63–2.67 Å
O ×1 at 0.2898 0.4261 0.2181; neighbours 1 Si at 1.62 Å, 1 Zr at 2.04 Å, 2 Na at 2.39–2.41 Å
O ×1 at 0.4362 0.0685 0.3054; neighbours 1 Si at 1.61 Å, 1 Zr at 2.03 Å, 1 Na at 2.40 Å
O ×1 at 0.0589 0.4505 0.7972; neighbours 1 Si at 1.62 Å, 1 Zr at 2.03 Å, 1 Na at 2.30 Å
O ×1 at 0.6390 0.2562 0.0612; neighbours 1 Si at 1.62 Å, 1 Zr at 2.10 Å, 2 Na at 2.41–2.56 Å
O ×1 at 0.2313 0.9284 0.2585; neighbours 1 Si at 1.63 Å, 1 Zr at 2.06 Å, 2 Na at 2.40–2.51 Å
O ×1 at 0.5161 0.2609 0.3857; neighbours 1 Si at 1.62 Å, 1 Zr at 1.97 Å, 1 Na at 2.55 Å
O ×1 at 0.2630 0.6364 0.5582; neighbours 1 Si at 1.62 Å, 1 Zr at 2.09 Å, 2 Na at 2.44–2.58 Å
O ×1 at 0.4188 0.2846 0.7253; neighbours 1 Si at 1.63 Å, 1 Zr at 2.08 Å, 2 Na at 2.33–2.44 Å
O ×1 at 0.2605 0.5232 0.8792; neighbours 1 Si at 1.62 Å, 1 Zr at 2.00 Å, 1 Na at 2.48 Å
O ×1 at 0.7386 0.4849 0.1189; neighbours 1 Si at 1.62 Å, 1 Zr at 2.00 Å, 1 Na at 2.69 Å
O ×1 at 0.5819 0.7131 0.2908; neighbours 1 Si at 1.62 Å, 1 Zr at 2.04 Å, 2 Na at 2.41–2.57 Å
O ×1 at 0.7440 0.3662 0.4438; neighbours 1 Si at 1.63 Å, 1 Zr at 2.05 Å, 2 Na at 2.51–2.79 Å
O ×1 at 0.4735 0.7649 0.6243; neighbours 1 P at 1.52 Å, 1 Zr at 2.12 Å, 1 Na at 2.93 Å
O ×1 at 0.7792 0.0570 0.7454; neighbours 1 P at 1.53 Å, 1 Zr at 2.20 Å, 2 Na at 2.59–2.85 Å
O ×1 at 0.3755 0.7452 0.9362; neighbours 1 P at 1.54 Å, 1 Zr at 2.18 Å, 2 Na at 2.56–2.75 Å
O ×1 at 0.9343 0.5682 0.1976; neighbours 1 Si at 1.62 Å, 1 Zr at 2.02 Å, 2 Na at 2.42–2.64 Å
O ×1 at 0.5732 0.9210 0.7114; neighbours 1 P at 1.54 Å, 1 Zr at 2.18 Å, 2 Na at 2.44–2.58 Å
O ×1 at 0.6991 0.5862 0.7802; neighbours 1 P at 1.54 Å, 1 Zr at 2.21 Å, 2 Na at 2.46–2.49 Å
O ×1 at 0.9245 0.2263 0.7556; neighbours 1 P at 1.54 Å, 1 Zr at 2.23 Å, 2 Na at 2.46–2.51 Å
O ×1 at 0.8748 0.9957 0.4219; neighbours 1 Si at 1.61 Å, 1 Zr at 2.03 Å, 1 Na at 2.28 Å
O ×1 at 0.9937 0.8908 0.9132; neighbours 1 P at 1.53 Å, 1 Zr at 2.14 Å, 1 Na at 2.37 Å
Volume 270.7 Å³ per formula unit, formation energy -5951 kJ/mol

### Na13Zr7Si5P7O48
Space group P1 (No. 1), 80 atoms in the conventional cell
Cell: a = 8.980 Å, b = 9.263 Å, c = 15.577 Å, α = 106.49 °, β = 90.16 °, γ = 118.84 °
Na: neighbours 4 to 8 O at 2.18–3.00 Å
Zr: neighbours 6 O at 1.89–2.28 Å
Si: neighbours 4 O at 1.56–1.65 Å
P: neighbours 4 O at 1.49–1.57 Å
O: neighbours 0 to 1 P at 1.49–1.57 Å, 0 to 1 Zr at 1.89–2.28 Å, 0 to 4 Na at 2.18–3.00 Å, 0 to 1 Si at 1.56–1.65 Å
Volume 1073.2 Å³ per formula unit, formation energy -22881 kJ/mol